# Crystal structures (calculated, machine-learned potential, ±0.03 eV per atom)

### La7Sb11Br4
Space group Pnma (No. 62), 88 atoms in the conventional cell
Cell: a = 30.818 Å, b = 4.278 Å, c = 19.634 Å
La ×4 at 0.1135 0.7500 0.6932
La ×4 at 0.6380 0.2500 0.5280
La ×4 at 0.4230 0.7500 0.9703
La ×4 at 0.2580 0.2500 0.8639
La ×4 at 0.5117 0.2500 0.6407
La ×4 at 0.3861 0.2500 0.7528
La ×4 at 0.2412 0.7500 0.5810
Sb ×4 at 0.3403 0.7500 0.8589
Sb ×4 at 0.6585 0.7500 0.0273
Sb ×4 at 0.2818 0.2500 0.4729
Sb ×4 at 0.2165 0.7500 0.1958
Sb ×4 at 0.3423 0.7500 0.6423
Sb ×4 at 0.8420 0.7500 0.4151
Sb ×4 at 0.0929 0.7500 0.8657
Sb ×4 at 0.7838 0.2500 0.2511
Sb ×4 at 0.6567 0.2500 0.6957
Sb ×4 at 0.4670 0.7500 0.5280
Sb ×4 at 0.0917 0.7500 0.0827
Br ×4 at 0.0460 0.2500 0.7120
Br ×4 at 0.5396 0.2500 0.2712
Br ×4 at 0.5384 0.7500 0.9379
Br ×4 at 0.4501 0.2500 0.8729
Volume 647.1 Å³ per formula unit, formation energy -30.06 eV per formula unit

### La6Si7Br3
Space group Pmmn (No. 59), 32 atoms in the conventional cell, origin choice 2
Cell: a = 4.116 Å, b = 16.857 Å, c = 11.765 Å
La ×2 at 0.2500 0.2500 0.1582
La ×4 at 0.2500 0.5065 0.1421
La ×4 at 0.2500 0.6299 0.4357
La ×2 at 0.2500 0.7500 0.1419
Si ×2 at 0.7500 0.7500 0.3474
Si ×4 at 0.2500 0.6268 0.9324
Si ×4 at 0.7500 0.6253 0.2457
Si ×4 at 0.7500 0.6269 0.0413
Br ×4 at 0.2500 0.4426 0.3917
Br ×2 at 0.7500 0.2500 0.3619
Volume 408.2 Å³ per formula unit, formation energy -18.70 eV per formula unit

### La3SiBr3
Space group I4_132 (No. 214), 56 atoms in the conventional cell
Cell: a = 12.109 Å
La ×24 at 0.1337 0.8750 0.6163
Si ×8 at 0.1250 0.1250 0.1250
Br ×24 at 0.3681 0.3750 0.6181
Volume 221.9 Å³ per formula unit, formation energy -11.62 eV per formula unit

### La5Sn3Br
Space group P6_3/mcm (No. 193), 18 atoms in the conventional cell
Cell: a = 9.620 Å, c = 6.906 Å
La ×6 at 0.2669 0.0000 0.2500
La ×4 at 0.6667 0.3333 0.0000
Sn ×6 at 0.0000 0.3873 0.7500
Br ×2 at 0.0000 0.0000 0.5000
Volume 276.8 Å³ per formula unit, formation energy -10.17 eV per formula unit

### Sr9La5Br33
Space group P-1 (No. 2), 94 atoms in the conventional cell
Cell: a = 11.771 Å, b = 11.845 Å, c = 22.410 Å, α = 99.76 °, β = 99.93 °, γ = 109.31 °
Sr ×2 at 0.9228 0.2494 0.9284
Sr ×2 at 0.3194 0.0893 0.9639
Sr ×2 at 0.4686 0.0371 0.1904
Sr ×2 at 0.8656 0.2703 0.3369
Sr ×2 at 0.2393 0.1380 0.3798
Sr ×2 at 0.6728 0.3955 0.5389
Sr ×2 at 0.0635 0.2461 0.5597
Sr ×2 at 0.7612 0.3538 0.1200
Sr ×2 at 0.1331 0.2228 0.1584
La ×2 at 0.3799 0.0470 0.5868
La ×2 at 0.1740 0.1368 0.7614
La ×2 at 0.8609 0.3543 0.7333
La ×2 at 0.6309 0.4570 0.9288
La ×2 at 0.4644 0.5364 0.6842
Br ×2 at 0.7668 0.1382 0.7867
Br ×2 at 0.9376 0.1417 0.6704
Br ×2 at 0.6248 0.2008 0.9177
Br ×2 at 0.7307 0.0453 0.1928
Br ×2 at 0.1444 0.9914 0.6326
Br ×2 at 0.0577 0.0721 0.8733
Br ×2 at 0.6573 0.1934 0.6226
Br ×2 at 0.4380 0.1912 0.7293
Br ×2 at 0.8048 0.2216 0.4798
Br ×2 at 0.5878 0.1185 0.3323
Br ×2 at 0.4693 0.1138 0.4672
Br ×2 at 0.1513 0.0462 0.4880
Br ×2 at 0.3597 0.2914 0.8811
Br ×2 at 0.8855 0.1807 0.0595
Br ×2 at 0.8329 0.4607 0.8601
Br ×2 at 0.5520 0.1080 0.0704
Br ×2 at 0.9556 0.4362 0.6255
Br ×2 at 0.2426 0.0426 0.0926
Br ×2 at 0.4001 0.3089 0.5814
Br ×2 at 0.9738 0.3702 0.2228
Br ×2 at 0.3446 0.2019 0.2639
Br ×2 at 0.6594 0.3233 0.2368
Br ×2 at 0.0360 0.1299 0.2743
Br ×2 at 0.2329 0.3503 0.6981
Br ×2 at 0.7139 0.5093 0.6899
Br ×2 at 0.0876 0.3571 0.8235
Br ×2 at 0.7521 0.4582 0.4106
Br ×2 at 0.5804 0.5654 0.8209
Br ×2 at 0.4445 0.3898 0.4283
Br ×2 at 0.8074 0.7217 0.9752
Br ×2 at 0.4679 0.6118 0.9599
Br ×2 at 0.1193 0.3248 0.4366
Br ×2 at 0.1392 0.5319 0.9794
Volume 1408.5 Å³ per formula unit, formation energy -110.88 eV per formula unit

### SrLaBr5
Space group P2_1/m (No. 11), 14 atoms in the conventional cell
Cell: a = 7.614 Å, b = 4.358 Å, c = 13.741 Å, β = 92.52 °
Sr ×2 at 0.9534 0.2500 0.1462
La ×2 at 0.5446 0.7500 0.3405
Br ×2 at 0.5355 0.2500 0.1848
Br ×2 at 0.6609 0.7500 0.5603
Br ×2 at 0.7946 0.7500 0.0218
Br ×2 at 0.8300 0.2500 0.3746
Br ×2 at 0.8297 0.2500 0.7544
Volume 227.8 Å³ per formula unit, formation energy -16.02 eV per formula unit